## Crystal structures (calculated, machine-learned potential, ±0.05 eV per atom)

### Dy3NiSi2
Space group Pnma (No. 62), 24 atoms in the conventional cell
Cell: a = 11.234 Å, b = 4.103 Å, c = 11.108 Å
Dy ×4 at 0.8804 0.2500 0.0596; neighbours 3 Ni at 2.91–2.96 Å, 5 Si at 2.93–3.01 Å, 9 Dy at 3.41–4.10 Å
Dy ×4 at 0.5565 0.2500 0.1248; neighbours 1 Ni at 2.81 Å, 5 Si at 2.95–3.13 Å, 11 Dy at 3.67–4.10 Å
Dy ×4 at 0.7149 0.2500 0.8025; neighbours 2 Ni at 2.79 Å, 5 Si at 2.94–3.56 Å, 10 Dy at 3.41–4.10 Å
Si ×4 at 0.9760 0.2500 0.8141; neighbours 2 Ni at 2.44 Å, 7 Dy at 2.93–2.98 Å
Si ×4 at 0.8044 0.2500 0.4951; neighbours 1 Ni at 2.43 Å, 8 Dy at 2.95–3.56 Å
Ni ×4 at 0.6287 0.2500 0.3671; neighbours 3 Si at 2.43 Å, 6 Dy at 2.79–2.96 Å
Volume 128.0 Å³ per formula unit, formation energy −4.72 eV per formula unit

### DyNi4Si
Space group Cmmm (No. 65), 12 atoms in the conventional cell
Cell: a = 5.030 Å, b = 8.136 Å, c = 3.939 Å
Dy ×2 at 0.0000 0.5000 0.5000; neighbours 14 Ni at 2.78–3.10 Å, 4 Si at 3.19 Å, 6 Dy at 3.94–4.78 Å
Si ×2 at 0.0000 0.0000 0.0000; neighbours 8 Ni at 2.36–2.39 Å, 4 Dy at 3.19 Å
Ni ×4 at 0.0000 0.1587 0.5000; neighbours 2 Si at 2.36 Å, 7 Ni at 2.45–2.92 Å, 3 Dy at 2.78–2.83 Å
Ni ×4 at 0.2500 0.2500 0.0000; neighbours 2 Si at 2.39 Å, 6 Ni at 2.45–2.51 Å, 4 Dy at 3.10 Å
Volume 80.6 Å³ per formula unit, formation energy −3.57 eV per formula unit

### Dy2NiSi3
Space group P-6m2 (No. 187), 6 atoms in the conventional cell
Cell: a = 3.996 Å, c = 7.858 Å
Dy ×2 at 0.3333 0.6667 0.2426; neighbours 9 Si at 2.99–3.07 Å, 3 Ni at 2.99 Å, 8 Dy at 3.81–4.05 Å
Si ×1 at 0.6667 0.3333 0.5000; neighbours 3 Si at 2.31 Å, 6 Dy at 3.07 Å
Si ×1 at 0.0000 0.0000 0.0000; neighbours 3 Ni at 2.31 Å, 6 Dy at 2.99 Å
Si ×1 at 0.0000 0.0000 0.5000; neighbours 3 Si at 2.31 Å, 6 Dy at 3.07 Å
Ni ×1 at 0.6667 0.3333 0.0000; neighbours 3 Si at 2.31 Å, 6 Dy at 2.99 Å
Volume 108.7 Å³ per formula unit, formation energy −4.31 eV per formula unit

### DyNi2Si2
Space group I4/mmm (No. 139), 10 atoms in the conventional cell
Cell: a = 3.937 Å, c = 9.530 Å
Dy ×2 at 0.5000 0.5000 0.5000; neighbours 10 Si at 3.03–3.56 Å, 8 Ni at 3.09 Å, 4 Dy at 3.94 Å
Si ×4 at 0.0000 0.0000 0.6260; neighbours 4 Ni at 2.30 Å, 1 Si at 2.40 Å, 5 Dy at 3.03–3.56 Å
Ni ×4 at 0.0000 0.5000 0.7500; neighbours 4 Si at 2.30 Å, 4 Ni at 2.78 Å, 4 Dy at 3.09 Å
Volume 73.8 Å³ per formula unit, formation energy −4.29 eV per formula unit